## Crystal structure (calculated, ±0.7 kcal/mol per atom)

### CaAsO4
Space group P-1 (No. 2), 24 atoms in the conventional cell
Cell: a = 6.871 Å, b = 6.943 Å, c = 7.113 Å, α = 72.10 °, β = 83.47 °, γ = 84.91 °
Ca ×2 at 0.5581 0.7020 0.2630; neighbours 7 O at 2.29–3.11 Å
Ca ×2 at 0.1655 0.7907 0.6452; neighbours 8 O at 2.36–3.08 Å
As ×2 at 0.6260 0.7889 0.7079; neighbours 4 O at 1.66–1.73 Å
As ×2 at 0.0647 0.7010 0.1876; neighbours 4 O at 1.65–1.81 Å
O ×2 at 0.6777 0.6620 0.9494; neighbours 1 As at 1.73 Å, 1 Ca at 2.38 Å
O ×2 at 0.5087 0.6405 0.6156; neighbours 1 As at 1.68 Å, 3 Ca at 2.33–2.51 Å
O ×2 at 0.8350 0.8667 0.5741; neighbours 1 As at 1.66 Å, 2 Ca at 2.36–2.41 Å
O ×2 at 0.4563 0.9665 0.7379; neighbours 1 As at 1.67 Å, 2 Ca at 2.29–2.67 Å
O ×2 at 0.1840 0.6381 0.9926; neighbours 1 As at 1.68 Å, 1 Ca at 2.38 Å
O ×2 at 0.8800 0.5632 0.3065; neighbours 1 As at 1.65 Å, 2 Ca at 2.35–2.42 Å
O ×2 at 0.9322 0.9393 0.0804; neighbours 1 O at 1.48 Å, 1 As at 1.81 Å, 2 Ca at 3.08–3.11 Å
O ×2 at 0.2227 0.7494 0.3226; neighbours 1 As at 1.65 Å, 2 Ca at 2.31–2.38 Å
Volume 80.1 Å³ per formula unit, formation energy -278 kcal/mol

## Polymorphs of Ca3AsN (±3 kJ/mol)

a) Pm-3m, 106.1 Å³ per formula unit, relative energy 3.7 kJ/mol
   Ca: 2 N at 2.37 Å, 4 As at 3.35 Å
   As: 12 Ca at 3.35 Å
   N: 6 Ca at 2.37 Å
b) Pnma, 106.4 Å³ per formula unit, relative energy 0.0 kJ/mol
   Ca: 2 N at 2.39 Å, 4 As at 3.08–3.62 Å
   Ca: 2 N at 2.40 Å, 3 As at 3.05–3.37 Å
   As: 10 Ca at 3.05–3.62 Å
   N: 6 Ca at 2.39 Å

## Coordination of As by Cl alone, 55 crystal sites

3: share 38%. 4: share 5%. 6: share 55%. other: share 2%.

## Lowest-energy products of mixtures of solids, 0 K

AsCl3 + TiCl4: no products of lower energy found

4 CrO3 + 3 Tc = 2 Cr2O3 + 3 TcO2
Formation energies (kcal/mol): CrO3 -140.201; Tc 0.000; Cr2O3 -270.907; TcO2 -107.157.
ΔE = 2×(-270.907) + 3×(-107.157) − 4×(-140.201) − 3×(0.000) ≈ -302 ± 9 kcal/mol

PBr3 + BiBr3: no products of lower energy found

AsCl3 + GaCl3: no products of lower energy found
CaBr2 + Hg2Br2: no products of lower energy found
19 PdSe + 19 Mn = 4 MnPd3 + 15 MnSe + Pd7Se4   -2237 ± 150 kJ/mol
LaF3 + Ag: no products of lower energy found

AsCl3 + PdCl2: no products of lower energy found
ReF7 + BeF2: no products of lower energy found
Gd2Se3 + Re: no products of lower energy found
Ta3N5 + CrN: no products of lower energy found
Tb2Se3 + Cd: no products of lower energy found
CaS + Hf: no products of lower energy found
5 CdTe + 5 K2Te ⟶ 2 K2Cd2Te3 + K6CdTe4   -137 ± 70 kJ/mol
CuCl2 + BeCl2: no products of lower energy found
K2Te + Rb: no products of lower energy found
25 Nd2S3 + 12 Np2S5 ⟶ 5 Nd10S19 + 8 Np3S5   -385 ± 90 kJ/mol